## NaMg14Ti polymorphs (computed, ±2 kcal/mol)

A) P-6m2, 362.3 Å³ per formula unit, relative energy 0.0 kcal/mol
   Na: 12 Mg at 3.20 Å
   Mg: 10 to 12 Mg at 3.08–3.26 Å, 0 to 2 Ti at 3.06–3.21 Å, 0 to 2 Na at 3.20 Å
   Ti: 12 Mg at 3.06–3.21 Å
B) Amm2, 363.6 Å³ per formula unit, relative energy 7.9 kcal/mol
   Na: 10 Mg at 3.14–3.21 Å, 2 Ti at 3.26 Å
   Mg: 8 to 12 Mg at 3.09–3.34 Å, 0 to 2 Ti at 3.08–3.24 Å, 0 to 2 Na at 3.14–3.21 Å
   Ti: 10 Mg at 3.08–3.24 Å, 2 Na at 3.26 Å

---

## NaMg14TiO16 polymorphs (±7 meV/atom)

a) Pmmm, 299.8 Å³ per formula unit, relative energy 0 meV/atom
   Na: 6 O at 2.11–2.26 Å
   Mg: 6 O at 2.00–2.19 Å
   Ti: 6 O at 1.94–2.11 Å
   O: 4 to 6 Mg at 2.00–2.19 Å, 0 to 2 Ti at 1.94–2.11 Å, 0 to 2 Na at 2.11–2.26 Å
b) Pmmm, 299.9 Å³ per formula unit, relative energy 11 meV/atom
   Na: 6 O at 2.11–2.25 Å
   Mg: 6 O at 1.97–2.20 Å
   Ti: 6 O at 2.00–2.11 Å
   O: 0 to 2 Ti at 2.00–2.11 Å, 4 to 6 Mg at 1.97–2.20 Å, 0 to 2 Na at 2.11–2.25 Å

---

## NaMg14W polymorphs

A) P-6m2, 349.9 Å³ per formula unit, relative energy 16 meV/atom; a = 6.319 Å, c = 10.118 Å
   Na (0.000, 0.000, 0.000): 12 Mg at 3.16–3.22 Å
   Mg (0.006, 0.503, 0.000): 10 Mg at 3.08–3.25 Å, 2 Na at 3.16 Å
   Mg (0.996, 0.498, 0.500): 10 Mg at 3.02–3.19 Å, 2 W at 3.16 Å
   Mg (0.162, 0.838, 0.265): 1 W at 2.96 Å, 10 Mg at 3.02–3.26 Å, 1 Na at 3.22 Å
   Mg (0.667, 0.333, 0.243): 12 Mg at 3.08–3.17 Å
   W (0.000, 0.000, 0.500): 12 Mg at 2.96–3.16 Å
B) P4/mmm, 347.7 Å³ per formula unit, relative energy 0 meV/atom; a = 6.245 Å, c = 8.915 Å
   Na (0.000, 0.000, 0.500): 12 Mg at 3.12–3.17 Å
   Mg (0.000, 0.000, 0.000): 12 Mg at 3.12–3.27 Å
   Mg (0.500, 0.500, 0.000): 12 Mg at 3.11 Å
   Mg (0.500, 0.000, 0.500): 8 Mg at 3.09 Å, 2 W at 3.12 Å, 2 Na at 3.12 Å
   Mg (0.500, 0.000, 0.000): 12 Mg at 3.12–3.19 Å
   Mg (0.263, 0.737, 0.742): 10 Mg at 2.96–3.29 Å, 1 W at 3.01 Å, 1 Na at 3.17 Å
   W (0.500, 0.500, 0.500): 12 Mg at 3.01–3.12 Å

---

## NaMg14Zn polymorphs

A) Amm2, 360.4 Å³ per formula unit, energy above the lowest 0 meV/atom
   Na: 10 Mg at 3.16–3.20 Å, 2 Zn at 3.18 Å
   Mg: 8 to 12 Mg at 3.11–3.25 Å, 0 to 2 Zn at 3.10–3.25 Å, 0 to 2 Na at 3.16–3.20 Å
   Zn: 10 Mg at 3.10–3.25 Å, 2 Na at 3.18 Å

B) P-6m2, 360.3 Å³ per formula unit, energy above the lowest 3 meV/atom
   Na: 12 Mg at 3.18–3.24 Å
   Mg: 10 to 12 Mg at 3.09–3.25 Å, 0 to 2 Zn at 3.07–3.18 Å, 0 to 2 Na at 3.18–3.24 Å
   Zn: 12 Mg at 3.07–3.18 Å

---

## NaMg30BO31 polymorphs (±40 kJ/mol)

1) Pmm2, 590.1 Å³ per formula unit, relative energy 3.3 kJ/mol
   Na: 6 O at 2.17–2.76 Å
   Mg: 5 to 6 O at 1.92–2.34 Å
   B: 2 O at 1.46 Å
   O: 4 to 6 Mg at 1.92–2.34 Å, 0 to 1 Na at 2.17–2.76 Å, 0 to 1 B at 1.46 Å
2) Pmm2, 593.0 Å³ per formula unit, relative energy 0.0 kJ/mol
   Na: 5 O at 2.20–2.78 Å
   Mg: 5 to 6 O at 1.94–2.28 Å
   B: 3 O at 1.44 Å
   O: 4 to 6 Mg at 1.94–2.28 Å, 0 to 1 Na at 2.20–2.78 Å, 0 to 1 B at 1.44 Å
3) Pmm2, 593.5 Å³ per formula unit, relative energy 114.8 kJ/mol
   Na: 6 O at 2.16–2.29 Å
   Mg: 3 to 6 O at 1.93–2.28 Å
   B: 3 O at 1.46 Å
   O: 4 to 6 Mg at 1.93–2.28 Å, 0 to 1 Na at 2.16–2.29 Å, 0 to 1 B at 1.46 Å

---

## NaMg30TiO32 polymorphs (±7 meV/atom)

A) P4/mmm, 592.9 Å³ per formula unit, energy above the lowest 0 meV/atom; a = 8.407 Å, c = 8.389 Å
   Na: 6 O at 2.20–2.24 Å
   Mg: 6 O at 2.00–2.14 Å
   Ti: 6 O at 1.95–2.10 Å
   O: 4 to 6 Mg at 2.00–2.14 Å, 0 to 1 Ti at 1.95–2.10 Å, 0 to 1 Na at 2.20–2.24 Å

B) Pmmm, 592.9 Å³ per formula unit, energy above the lowest 4 meV/atom; a = 8.387 Å, b = 8.408 Å, c = 8.409 Å
   Na: 6 O at 2.21–2.22 Å
   Mg: 6 O at 1.98–2.19 Å
   Ti: 6 O at 2.00–2.09 Å
   O: 0 to 1 Ti at 2.00–2.09 Å, 5 to 6 Mg at 1.98–2.19 Å, 0 to 1 Na at 2.21–2.22 Å